Solid-state reactions, energies at 0 K (computed, machine-learned potential)

ZrS2 + HfF4 ⟶ ZrF4 + HfS2   12 ± 18 kJ/mol
Cs2Te + SrI2 ⟶ 2 CsI + SrTe   -164 ± 17 kJ/mol
4 ScCl3 + 3 HfBr4 ⟶ 4 ScBr3 + 3 HfCl4   76 ± 20 kJ/mol
Al2S3 + Nd2Te3 ⟶ Al2Te3 + Nd2S3   29 ± 30 kJ/mol
3 BaSe + Sc2Te3 ⟶ 3 BaTe + Sc2Se3   -90 ± 30 kJ/mol
Ag2S + BaSe ⟶ Ag2Se + BaS   -23 ± 14 kJ/mol
2 LiI + CaBr2 ⟶ 2 LiBr + CaI2   -11 ± 5 kJ/mol
3 ZnS + 2 NdI3 ⟶ 3 ZnI2 + Nd2S3   -26 ± 30 kJ/mol


3 ZnO + Ga2S3 → 3 ZnS + Ga2O3   −55 ± 6 kcal/mol
3 CdO + 2 ScI3 → 3 CdI2 + Sc2O3   −183 ± 5 kcal/mol
2 LaI3 + Nd2O3 → La2O3 + 2 NdI3   41 ± 5 kcal/mol
4 LuCl3 + 3 ZrBr4 → 4 LuBr3 + 3 ZrCl4   −32 ± 5 kcal/mol
2 ScCl3 + Lu2Se3 → Sc2Se3 + 2 LuCl3   16 ± 9 kcal/mol
2 Sc2Se3 + 3 ZrS2 → 2 Sc2S3 + 3 ZrSe2   −10 ± 13 kcal/mol
3 LiCl + YF3 → 3 LiF + YCl3   21 ± 1.7 kcal/mol
2 YN + La2Se3 → Y2Se3 + 2 LaN   60 ± 7 kcal/mol